# Relaxed crystal structure (calculated, ±3 kJ/mol per atom)

### RbCr2BiO8
Space group Pnna (No. 52), 48 atoms in the conventional cell
Cell: a = 9.999 Å, b = 12.852 Å, c = 5.722 Å
Rb ×4 at 0.5764 0.7500 0.2500; neighbours 14 O at 2.83–3.63 Å
Cr ×8 at 0.4164 0.9125 0.7312; neighbours 4 O at 1.62–1.71 Å
Bi ×4 at 0.2500 0.5000 0.2846; neighbours 8 O at 2.15–2.80 Å
O ×8 at 0.3405 0.8969 0.4664; neighbours 1 Cr at 1.71 Å, 1 Bi at 2.15 Å, 2 Rb at 3.26–3.63 Å
O ×8 at 0.0970 0.9675 0.8127; neighbours 1 Cr at 1.62 Å, 1 Bi at 2.80 Å, 1 Rb at 2.83 Å
O ×8 at 0.6552 0.1574 0.0670; neighbours 1 Cr at 1.63 Å, 1 Bi at 2.76 Å, 2 Rb at 3.12–3.17 Å
O ×8 at 0.4221 0.3820 0.2070; neighbours 1 Cr at 1.67 Å, 1 Bi at 2.34 Å, 2 Rb at 3.12–3.54 Å
Volume 183.8 Å³ per formula unit, formation energy -1984 kJ/mol